## Relaxed crystal structures (calculated, ±0.05 eV/atom)

Li3MnP2O8
Space group C2/c (No. 15), 56 atoms in the conventional cell
Cell: a = 8.845 Å, b = 4.631 Å, c = 13.501 Å, β = 99.81 °
Li ×4 at 0.5000 0.4810 0.7500
Li ×8 at 0.6673 0.9889 0.6633
Mn ×4 at 0.5000 0.5000 0.5000
P ×8 at 0.6573 0.0014 0.8839
O ×8 at 0.5381 0.7592 0.8599
O ×8 at 0.6102 0.1797 0.9689
O ×8 at 0.6672 0.1950 0.7936
O ×8 at 0.6838 0.3557 0.5833
Volume 136.2 Å³ per formula unit, formation energy -2.543 eV/atom

Sr3Al2Ge4
Space group C2/m (No. 12), 18 atoms in the conventional cell
Cell: a = 12.629 Å, b = 4.157 Å, c = 8.850 Å, β = 110.48 °
Sr ×4 at 0.3941 0.0000 0.3132
Sr ×2 at 0.5000 0.5000 0.0000
Al ×4 at 0.2950 0.0000 0.6500
Ge ×4 at 0.2889 0.0000 0.9444
Ge ×4 at 0.1059 0.0000 0.3908
Volume 217.6 Å³ per formula unit, formation energy -0.565 eV/atom

Cs2RbFeF6
Space group Fm-3m (No. 225), 40 atoms in the conventional cell
Cell: a = 9.147 Å
Cs ×8 at 0.2500 0.7500 0.7500
Rb ×4 at 0.5000 0.0000 0.5000
Fe ×4 at 0.0000 0.5000 0.0000
F ×24 at 0.2113 0.0000 0.5000
Volume 191.3 Å³ per formula unit, formation energy -2.940 eV/atom

LuP
Space group Fm-3m (No. 225), 8 atoms in the conventional cell
Cell: a = 5.513 Å
Lu ×4 at 0.5000 0.0000 0.5000
P ×4 at 0.0000 0.5000 0.0000
Volume 41.9 Å³ per formula unit, formation energy -1.771 eV/atom

NaTeO6
Space group Fm-3m (No. 225), 32 atoms in the conventional cell
Cell: a = 8.479 Å
Na ×4 at 0.5000 0.0000 0.5000
Te ×4 at 0.0000 0.0000 0.5000
O ×24 at 0.0000 0.0000 0.2758
Volume 152.4 Å³ per formula unit, formation energy 0.017 eV/atom

Na2Cu2TeO6
Space group C2/m (No. 12), 22 atoms in the conventional cell
Cell: a = 5.687 Å, b = 8.635 Å, c = 5.895 Å, β = 113.90 °
Na ×4 at 0.5000 0.6838 0.5000
Cu ×4 at 0.5000 0.1648 0.0000
Te ×2 at 0.0000 0.0000 0.0000
O ×4 at 0.7576 0.0000 0.1629
O ×8 at 0.1929 0.1628 0.2132
Volume 132.3 Å³ per formula unit, formation energy -1.369 eV/atom


## Relaxed crystal structures (±0.05 eV per atom)

### Li4Co2Mn4Ti3O18
Space group Pmc2_1 (No. 26), 62 atoms in the conventional cell
Cell: a = 2.854 Å, b = 8.777 Å, c = 24.468 Å
Li ×2 at 0.0000 0.4521 0.9864; neighbours 5 O at 2.06–2.26 Å
Li ×2 at 0.0000 0.4176 0.2158; neighbours 5 O at 2.05–2.31 Å
Li ×2 at 0.0000 0.9295 0.5067; neighbours 5 O at 2.06–2.14 Å
Li ×2 at 0.0000 0.8649 0.2880; neighbours 6 O at 2.03–2.43 Å
Ti ×2 at 0.0000 0.2378 0.1033; neighbours 6 O at 1.88–2.02 Å, 2 Ti at 2.85 Å
Ti ×2 at 0.0000 0.7200 0.3925; neighbours 6 O at 1.89–2.08 Å, 2 Ti at 2.85 Å
Ti ×2 at 0.5000 0.9236 0.6944; neighbours 6 O at 1.89–2.00 Å, 2 Ti at 2.85 Å
Mn ×2 at 0.0000 0.2531 0.3153; neighbours 6 O at 1.92–2.63 Å
Mn ×2 at 0.5000 0.4034 0.5829; neighbours 6 O at 1.89–1.91 Å
Mn ×2 at 0.0000 0.7293 0.1876; neighbours 6 O at 1.92–2.62 Å
Mn ×2 at 0.5000 0.9102 0.9183; neighbours 6 O at 1.87–1.92 Å
Co ×2 at 0.0000 0.2409 0.5023; neighbours 6 O at 1.87–1.92 Å
Co ×2 at 0.5000 0.4269 0.8068; neighbours 6 O at 1.88–1.96 Å
O ×2 at 0.0000 0.2310 0.4257; neighbours 1 Co at 1.87 Å, 2 Mn at 1.90 Å
O ×2 at 0.0000 0.2615 0.5806; neighbours 3 Mn at 1.89–2.62 Å, 1 Co at 1.92 Å
O ×2 at 0.5000 0.3271 0.9409; neighbours 2 Ti at 1.90 Å, 2 Li at 2.12 Å
O ×2 at 0.5000 0.2825 0.1596; neighbours 3 Ti at 2.00–2.02 Å, 2 Li at 2.31 Å
O ×2 at 0.5000 0.3943 0.6599; neighbours 3 Mn at 1.89–1.92 Å
O ×2 at 0.0000 0.3822 0.7592; neighbours 2 Co at 1.88 Å, 1 Mn at 2.01 Å, 2 Li at 2.05–2.28 Å
O ×2 at 0.5000 0.3869 0.5060; neighbours 1 Mn at 1.89 Å, 2 Co at 1.92 Å, 2 Li at 2.06 Å
O ×2 at 0.5000 0.3683 0.2818; neighbours 1 Co at 1.90 Å, 2 Mn at 1.93 Å, 2 Li at 2.20 Å
O ×2 at 0.0000 0.4710 0.8569; neighbours 1 Ti at 1.89 Å, 2 Co at 1.92 Å, 1 Mn at 2.63 Å
O ×2 at 0.0000 0.4527 0.0788; neighbours 2 Mn at 1.91 Å, 1 Ti at 1.98 Å, 1 Li at 2.26 Å
O ×2 at 0.5000 0.8124 0.5564; neighbours 2 Ti at 1.88 Å, 2 Li at 2.14 Å
O ×2 at 0.5000 0.7779 0.3383; neighbours 1 Co at 1.96 Å, 2 Ti at 2.01 Å, 2 Li at 2.03 Å
O ×2 at 0.5000 0.8706 0.8433; neighbours 3 Mn at 1.87–1.92 Å
O ×2 at 0.0000 0.8875 0.7433; neighbours 2 Ti at 1.89 Å, 1 Mn at 2.15 Å, 1 Li at 2.43 Å
O ×2 at 0.5000 0.9041 0.9968; neighbours 2 Co at 1.92 Å, 1 Mn at 1.92 Å, 2 Li at 2.06 Å
O ×2 at 0.5000 0.8599 0.2120; neighbours 2 Mn at 1.93 Å, 1 Ti at 1.95 Å, 2 Li at 2.34 Å
O ×2 at 0.0000 0.9564 0.6407; neighbours 3 Ti at 1.93–1.96 Å
O ×2 at 0.0000 0.9450 0.4194; neighbours 2 Mn at 1.91 Å, 1 Ti at 2.08 Å, 1 Li at 2.14 Å
Volume 306.4 Å³ per formula unit, formation energy -71.00 eV per formula unit

---

### Cu2C3NCl5
Space group P-1 (No. 2), 44 atoms in the conventional cell
Cell: a = 3.708 Å, b = 12.223 Å, c = 20.263 Å, α = 90.03 °, β = 93.79 °, γ = 90.09 °
Cu ×2 at 0.8248 0.1207 0.9731; neighbours 5 Cl at 2.26–2.72 Å
Cu ×2 at 0.6757 0.6204 0.5270; neighbours 5 Cl at 2.26–2.72 Å
Cu ×2 at 0.3237 0.3484 0.9424; neighbours 1 C at 1.84 Å, 3 Cl at 2.34–2.46 Å
Cu ×2 at 0.1799 0.8479 0.5581; neighbours 1 C at 1.84 Å, 3 Cl at 2.34–2.47 Å
C ×2 at 0.0315 0.1876 0.7193; neighbours 1 C at 1.32 Å, 1 Cl at 1.63 Å
C ×2 at 0.4678 0.6873 0.7806; neighbours 1 C at 1.32 Å, 1 Cl at 1.64 Å
C ×2 at 0.1239 0.9611 0.6166; neighbours 1 N at 1.17 Å, 1 Cu at 1.84 Å
C ×2 at 0.3789 0.4615 0.8839; neighbours 1 N at 1.17 Å, 1 Cu at 1.84 Å
C ×2 at 0.9774 0.0807 0.7137; neighbours 1 C at 1.32 Å, 1 N at 1.37 Å, 1 Cl at 1.71 Å
C ×2 at 0.5230 0.5807 0.7865; neighbours 1 C at 1.32 Å, 1 N at 1.37 Å, 1 Cl at 1.71 Å
N ×2 at 0.0643 0.0216 0.6593; neighbours 2 C at 1.17–1.37 Å
N ×2 at 0.4374 0.5219 0.8411; neighbours 2 C at 1.17–1.37 Å
Cl ×2 at 0.3809 0.1680 0.8965; neighbours 3 Cu at 2.26–2.72 Å
Cl ×2 at 0.1202 0.6675 0.6038; neighbours 3 Cu at 2.26–2.72 Å
Cl ×2 at 0.6972 0.2195 0.1717; neighbours 1 C at 1.64 Å
Cl ×2 at 0.8068 0.7194 0.3286; neighbours 1 C at 1.63 Å
Cl ×2 at 0.7020 0.5057 0.7251; neighbours 1 C at 1.71 Å
Cl ×2 at 0.7983 0.0061 0.7753; neighbours 1 C at 1.71 Å
Cl ×2 at 0.8706 0.3007 0.0121; neighbours 3 Cu at 2.34–2.46 Å
Cl ×2 at 0.6320 0.8004 0.4884; neighbours 3 Cu at 2.34–2.47 Å
Cl ×2 at 0.7890 0.9384 0.9422; neighbours 2 Cu at 2.28–2.31 Å
Cl ×2 at 0.7092 0.4381 0.5578; neighbours 2 Cu at 2.27–2.31 Å
Volume 229.1 Å³ per formula unit, formation energy 0.55 eV per formula unit

---

### PrCrO3
Space group Pnma (No. 62), 20 atoms in the conventional cell
Cell: a = 5.488 Å, b = 7.682 Å, c = 5.418 Å
Pr ×4 at 0.0437 0.2500 0.0086; neighbours 12 O at 2.35–3.33 Å
Cr ×4 at 0.0000 0.0000 0.5000; neighbours 6 O at 1.97 Å
O ×4 at 0.4811 0.2500 0.9202; neighbours 2 Cr at 1.97 Å, 4 Pr at 2.35–3.12 Å
O ×8 at 0.2916 0.0422 0.2923; neighbours 2 Cr at 1.98 Å, 4 Pr at 2.37–3.33 Å
Volume 57.1 Å³ per formula unit, formation energy -15.78 eV per formula unit

---

### Rb2LiSbF6
Space group Fm-3m (No. 225), 40 atoms in the conventional cell
Cell: a = 8.527 Å
Rb ×8 at 0.2500 0.2500 0.2500; neighbours 12 F at 3.02 Å
Li ×4 at 0.5000 0.5000 0.0000; neighbours 6 F at 2.08 Å
Sb ×4 at 0.5000 0.0000 0.0000; neighbours 6 F at 2.18 Å
F ×24 at 0.2559 0.5000 0.0000; neighbours 1 Li at 2.08 Å, 1 Sb at 2.18 Å, 4 Rb at 3.02 Å
Volume 155.0 Å³ per formula unit, formation energy -27.66 eV per formula unit
Same arrangement of atoms: Cs2KCeCl6, Cs2AgBiBr6, Rb2AgTaI6, Rb2CuGaF6

---

### Sr5V3HO13
Space group P6_3 (No. 173), 44 atoms in the conventional cell
Cell: a = 10.009 Å, c = 7.405 Å
Sr ×2 at 0.3333 0.6667 0.0014; neighbours 9 O at 2.53–3.02 Å
Sr ×2 at 0.6667 0.3333 0.9998; neighbours 9 O at 2.58–2.90 Å
Sr ×6 at 0.7450 0.9898 0.2500; neighbours 7 O at 2.49–2.77 Å
V ×6 at 0.9676 0.3664 0.2489; neighbours 4 O at 1.70–1.72 Å
H ×2 at 0.0000 0.0000 0.5758; neighbours 1 O at 0.97 Å
O ×6 at 0.8714 0.4685 0.2549; neighbours 1 V at 1.72 Å, 3 Sr at 2.49–2.61 Å
O ×6 at 0.1648 0.4830 0.2468; neighbours 1 V at 1.72 Å, 3 Sr at 2.53–2.77 Å
O ×6 at 0.9020 0.2511 0.0635; neighbours 1 V at 1.70 Å, 3 Sr at 2.49–2.90 Å
O ×6 at 0.0903 0.7548 0.9300; neighbours 1 V at 1.70 Å, 3 Sr at 2.50–3.02 Å
O ×2 at 0.0000 0.0000 0.2062; neighbours 1 H at 0.97 Å, 3 Sr at 2.52 Å
Volume 321.2 Å³ per formula unit, formation energy -65.63 eV per formula unit
Same arrangement of atoms: Ca5HAs3O13, Ca5HP3O13, Ba5V3HO13

---

### Tc3Sn
Space group P6_3/mmc (No. 194), 8 atoms in the conventional cell
Cell: a = 5.606 Å, c = 4.553 Å
Tc ×6 at 0.3308 0.1654 0.7500; neighbours 8 Tc at 2.78–2.82 Å, 4 Sn at 2.80 Å
Sn ×2 at 0.6667 0.3333 0.2500; neighbours 12 Tc at 2.80 Å
Volume 62.0 Å³ per formula unit, formation energy 0.58 eV per formula unit
Same arrangement of atoms: Ac3Th, Hg3In, TbSm3, PdHg3